# Relaxed crystal structure (calculated, machine-learned potential, ±0.03 eV/atom)

SrFe3P3O13
Space group P2_1/m (No. 11), 40 atoms in the conventional cell
Cell: a = 7.519 Å, b = 6.338 Å, c = 10.296 Å, β = 99.83 °
Sr ×2 at 0.1693 0.7500 0.2021; neighbours 10 O at 2.49–3.26 Å
Fe ×2 at 0.7131 0.7500 0.5605; neighbours 5 O at 1.88–1.98 Å
Fe ×2 at 0.5000 0.5000 0.0000; neighbours 6 O at 1.98–2.11 Å
Fe ×2 at 0.1509 0.7500 0.8025; neighbours 6 O at 1.87–2.23 Å
P ×2 at 0.2834 0.7500 0.5195; neighbours 4 O at 1.51–1.54 Å
P ×2 at 0.1852 0.2500 0.1135; neighbours 4 O at 1.53–1.55 Å
P ×2 at 0.2454 0.2500 0.7622; neighbours 4 O at 1.51–1.56 Å
O ×2 at 0.7020 0.7500 0.3735; neighbours 1 P at 1.51 Å, 1 Fe at 1.91 Å
O ×2 at 0.4228 0.2500 0.8665; neighbours 1 P at 1.56 Å, 2 Fe at 2.11 Å, 1 Sr at 3.26 Å
O ×4 at 0.2525 0.5589 0.4253; neighbours 1 P at 1.54 Å, 1 Fe at 1.98 Å, 1 Sr at 2.58 Å
O ×4 at 0.1306 0.4392 0.7876; neighbours 1 P at 1.53 Å, 1 Fe at 1.98 Å, 1 Sr at 2.57 Å
O ×4 at 0.7098 0.9480 0.9107; neighbours 1 P at 1.53 Å, 1 Fe at 1.98 Å, 1 Sr at 2.49 Å
O ×2 at 0.3778 0.7500 0.9093; neighbours 3 Fe at 1.87–1.98 Å
O ×2 at 0.4769 0.7500 0.5966; neighbours 1 P at 1.53 Å, 1 Fe at 1.88 Å
O ×2 at 0.1489 0.2500 0.2574; neighbours 1 P at 1.55 Å, 2 Fe at 1.98–2.23 Å, 2 Sr at 3.23 Å
O ×2 at 0.1499 0.7500 0.6135; neighbours 1 P at 1.51 Å, 1 Fe at 1.95 Å
O ×2 at 0.9918 0.2500 0.0383; neighbours 1 P at 1.53 Å, 1 Fe at 2.11 Å, 1 Sr at 2.56 Å
Volume 241.7 Å³ per formula unit, formation energy -2.430 eV/atom